# Crystal structures (calculated, ±1.2 kcal/mol per atom)

### LiV2O3F3
Space group P1 (No. 1), 9 atoms in the conventional cell
Cell: a = 4.933 Å, b = 5.025 Å, c = 5.155 Å, α = 92.45 °, β = 115.41 °, γ = 118.56 °
Li ×1 at 0.5909 0.7990 0.3633; neighbours 3 F at 1.91–2.28 Å, 3 O at 1.99–2.27 Å
V ×1 at 0.9878 0.4826 0.5290; neighbours 3 O at 1.64–1.97 Å, 3 F at 1.93–2.13 Å
V ×1 at 0.0053 0.0080 0.0044; neighbours 3 O at 1.74–2.00 Å, 3 F at 2.00 Å
O ×1 at 0.0727 0.8567 0.7374; neighbours 2 V at 1.77–1.88 Å, 1 Li at 2.19 Å
O ×1 at 0.8858 0.2584 0.7367; neighbours 2 V at 1.64–2.00 Å, 1 Li at 2.27 Å
O ×1 at 0.8959 0.1354 0.2428; neighbours 2 V at 1.74–1.97 Å, 1 Li at 1.99 Å
F ×1 at 0.1478 0.7556 0.2578; neighbours 1 Li at 1.91 Å, 2 V at 2.00–2.13 Å
F ×1 at 0.5089 0.3902 0.2396; neighbours 1 Li at 1.91 Å, 2 V at 1.97–2.00 Å
F ×1 at 0.4940 0.6438 0.7413; neighbours 2 V at 1.93–2.00 Å, 1 Li at 2.28 Å
Volume 96.3 Å³ per formula unit, formation energy -564 kcal/mol

### HfZrRh2Sb2
Space group Imm2 (No. 44), 12 atoms in the conventional cell
Cell: a = 4.363 Å, b = 6.876 Å, c = 7.516 Å
Hf ×2 at 0.0000 0.0000 0.5203; neighbours 6 Sb at 2.97–3.07 Å, 6 Rh at 2.99–3.19 Å, 4 Zr at 3.46–4.05 Å, 2 Hf at 4.36 Å
Zr ×2 at 0.0000 0.5000 0.4736; neighbours 6 Rh at 2.97–3.07 Å, 6 Sb at 3.01–3.18 Å, 4 Hf at 3.46–4.05 Å, 2 Zr at 4.36 Å
Sb ×4 at 0.0000 0.2606 0.8351; neighbours 3 Rh at 2.53 Å, 3 Hf at 2.97–3.07 Å, 3 Zr at 3.01–3.18 Å, 1 Sb at 3.29 Å
Rh ×4 at 0.0000 0.2025 0.1681; neighbours 3 Sb at 2.53 Å, 1 Rh at 2.79 Å, 3 Zr at 2.97–3.07 Å, 3 Hf at 2.99–3.19 Å
Volume 112.8 Å³ per formula unit, formation energy -107 kcal/mol

* * *

# Crystal structures (±0.7 kcal/mol per atom)

BaCaLu2F10
Space group I4/mmm (No. 139), 56 atoms in the conventional cell
Cell: a = 8.005 Å, c = 11.550 Å
Ba ×4; neighbours 16 F at 2.70–3.18 Å
Ca ×4; neighbours 8 F at 2.25–2.41 Å
Lu ×8; neighbours 8 F at 2.13–2.28 Å
F ×8; neighbours 2 Lu at 2.18 Å, 2 Ba at 3.18 Å
F ×16; neighbours 1 Lu at 2.13 Å, 1 Ca at 2.25 Å, 2 Ba at 3.12 Å
F ×16; neighbours 2 Lu at 2.28 Å, 1 Ca at 2.41 Å, 1 Ba at 2.70 Å
Volume 185.1 Å³ per formula unit, formation energy -1404 kcal/mol

Na3Ca2Ge2P3S3O24
Space group P1 (No. 1), 111 atoms in the conventional cell
Cell: a = 8.404 Å, b = 8.419 Å, c = 22.161 Å, α = 90.38 °, β = 90.18 °, γ = 119.59 °
Na: neighbours 6 to 8 O at 2.21–3.01 Å
Ca: neighbours 6 to 8 O at 2.18–3.12 Å
Ge: neighbours 6 O at 1.81–1.99 Å
P: neighbours 4 O at 1.47–1.57 Å
S: neighbours 4 O at 1.43–1.51 Å
O: neighbours 0 to 1 P at 1.47–1.57 Å, 0 to 2 Na at 2.21–3.01 Å, 0 to 2 Ca at 2.18–3.12 Å, 0 to 1 Ge at 1.81–1.99 Å, 0 to 1 S at 1.43–1.51 Å
Volume 454.5 Å³ per formula unit, formation energy -1947 kcal/mol